Relaxed crystal structures (computed, ±0.05 eV/atom)

Li6Co3P8O29
Space group P1 (No. 1), 92 atoms in the conventional cell
Cell: a = 9.541 Å, b = 9.543 Å, c = 13.632 Å, α = 89.79 °, β = 89.66 °, γ = 60.06 °
Li: neighbours 4 O at 1.83–2.28 Å
Co: neighbours 6 O at 1.79–1.96 Å
P: neighbours 4 O at 1.46–1.60 Å
O: neighbours 1 to 2 P at 1.46–1.60 Å, 0 to 2 Li at 1.83–2.28 Å, 0 to 1 Co at 1.79–1.96 Å
Volume 537.8 Å³ per formula unit, formation energy -2.170 eV/atom

---

MgEr2S4
Space group Pca2_1 (No. 29), 56 atoms in the conventional cell
Cell: a = 12.518 Å, b = 7.446 Å, c = 12.613 Å
Er ×4 at 0.1097 0.3804 0.3147; neighbours 6 S at 2.64–2.71 Å
Er ×4 at 0.1289 0.8801 0.6744; neighbours 6 S at 2.63–2.73 Å
Er ×4 at 0.1320 0.1250 0.0078; neighbours 7 S at 2.68–2.98 Å
Er ×4 at 0.1332 0.6249 0.0101; neighbours 7 S at 2.68–2.95 Å
Mg ×4 at 0.1074 0.8746 0.3103; neighbours 6 S at 2.53–2.70 Å
Mg ×4 at 0.1269 0.3737 0.6779; neighbours 6 S at 2.54–2.65 Å
S ×4 at 0.0122 0.3768 0.1227; neighbours 1 Mg at 2.64 Å, 4 Er at 2.68–2.80 Å
S ×4 at 0.0339 0.8757 0.8691; neighbours 1 Mg at 2.67 Å, 4 Er at 2.71–2.86 Å
S ×4 at 0.0184 0.8721 0.1293; neighbours 2 Mg at 2.54–2.65 Å, 3 Er at 2.67–2.81 Å
S ×4 at 0.0408 0.3721 0.8634; neighbours 2 Mg at 2.58–2.70 Å, 3 Er at 2.71–2.88 Å
S ×4 at 0.2139 0.3744 0.4963; neighbours 1 Mg at 2.54 Å, 3 Er at 2.64–2.68 Å
S ×4 at 0.2138 0.8754 0.4811; neighbours 1 Mg at 2.53 Å, 3 Er at 2.66–2.70 Å
S ×4 at 0.2314 0.6258 0.2228; neighbours 2 Mg at 2.64 Å, 3 Er at 2.65–2.95 Å
S ×4 at 0.2296 0.1278 0.2229; neighbours 2 Mg at 2.63–2.67 Å, 3 Er at 2.63–2.98 Å
Volume 146.9 Å³ per formula unit, formation energy -2.204 eV/atom

---

Mn2V3O12
Space group Pc (No. 7), 68 atoms in the conventional cell
Cell: a = 8.605 Å, b = 8.803 Å, c = 14.709 Å, β = 125.69 °
Mn ×2 at 0.3651 0.7269 0.1174; neighbours 6 O at 1.84–1.90 Å
Mn ×2 at 0.6329 0.2229 0.3819; neighbours 6 O at 1.82–1.90 Å
Mn ×2 at 0.8770 0.7796 0.6220; neighbours 6 O at 1.83–1.89 Å
Mn ×2 at 0.1215 0.2788 0.8779; neighbours 6 O at 1.83–1.89 Å
V ×2 at 0.5421 0.4966 0.5091; neighbours 4 O at 1.67–1.82 Å
V ×2 at 0.2531 0.3644 0.1465; neighbours 4 O at 1.68–1.73 Å
V ×2 at 0.9669 0.6370 0.8580; neighbours 4 O at 1.70 Å
V ×2 at 0.7475 0.8672 0.3538; neighbours 4 O at 1.69–1.73 Å
V ×2 at 0.0308 0.1378 0.6426; neighbours 4 O at 1.70 Å
V ×2 at 0.4585 0.9976 0.9865; neighbours 4 O at 1.68–1.76 Å
O ×2 at 0.6421 0.8799 0.5542; neighbours 1 V at 1.68 Å, 1 Mn at 1.87 Å
O ×2 at 0.1828 0.8586 0.1029; neighbours 1 V at 1.71 Å, 1 Mn at 1.86 Å
O ×2 at 0.4545 0.0958 0.3819; neighbours 1 V at 1.73 Å, 1 Mn at 1.90 Å
O ×2 at 0.8962 0.1750 0.8151; neighbours 1 V at 1.72 Å, 1 Mn at 1.83 Å
O ×2 at 0.5099 0.3747 0.4100; neighbours 1 V at 1.70 Å, 1 Mn at 1.89 Å
O ×2 at 0.2873 0.5587 0.1547; neighbours 1 V at 1.73 Å, 1 Mn at 1.84 Å
O ×2 at 0.1508 0.3077 0.0136; neighbours 1 V at 1.68 Å, 1 Mn at 1.88 Å
O ×2 at 0.8841 0.7579 0.7479; neighbours 1 V at 1.71 Å, 1 Mn at 1.83 Å
O ×2 at 0.9819 0.4567 0.8218; neighbours 1 V at 1.70 Å, 1 Mn at 1.85 Å
O ×2 at 0.7507 0.5903 0.5696; neighbours 1 V at 1.68 Å, 1 Mn at 1.89 Å
O ×2 at 0.4656 0.2682 0.2305; neighbours 1 V at 1.72 Å, 1 Mn at 1.86 Å
O ×2 at 0.5321 0.7762 0.2691; neighbours 1 V at 1.71 Å, 1 Mn at 1.87 Å
O ×2 at 0.1945 0.6884 0.9649; neighbours 1 V at 1.71 Å, 1 Mn at 1.86 Å
O ×2 at 0.8029 0.1896 0.5358; neighbours 1 V at 1.71 Å, 1 Mn at 1.87 Å
O ×2 at 0.2499 0.0914 0.9288; neighbours 1 V at 1.69 Å, 1 Mn at 1.88 Å
O ×2 at 0.0162 0.9576 0.6793; neighbours 1 V at 1.70 Å, 1 Mn at 1.85 Å
O ×2 at 0.8471 0.8105 0.4865; neighbours 1 V at 1.69 Å, 1 Mn at 1.87 Å
O ×2 at 0.1160 0.2608 0.7522; neighbours 1 V at 1.71 Å, 1 Mn at 1.83 Å
O ×2 at 0.7243 0.0626 0.3476; neighbours 1 V at 1.73 Å, 1 Mn at 1.82 Å
O ×2 at 0.4889 0.8707 0.0881; neighbours 1 V at 1.76 Å, 1 Mn at 1.86 Å
O ×2 at 0.5522 0.6103 0.1185; neighbours 1 V at 1.82 Å, 1 Mn at 1.90 Å
O ×2 at 0.8125 0.3589 0.3962; neighbours 1 V at 1.72 Å, 1 Mn at 1.87 Å
O ×2 at 0.1032 0.6749 0.6844; neighbours 1 V at 1.71 Å, 1 Mn at 1.84 Å
O ×2 at 0.3590 0.3817 0.9509; neighbours 1 V at 1.67 Å, 1 Mn at 1.89 Å
Volume 226.2 Å³ per formula unit, formation energy -1.925 eV/atom

---

K2FeH4S2O10
Space group P-1 (No. 2), 38 atoms in the conventional cell
Cell: a = 6.445 Å, b = 7.239 Å, c = 10.593 Å, α = 72.74 °, β = 73.79 °, γ = 69.49 °
K ×2 at 0.2912 0.2512 0.8994; neighbours 9 O at 2.71–2.98 Å
K ×2 at 0.2348 0.7617 0.5766; neighbours 9 O at 2.72–3.27 Å
Fe ×2 at 0.7487 0.5243 0.7509; neighbours 6 O at 2.09–2.15 Å
H ×2 at 0.7747 0.1477 0.8571; neighbours 1 O at 0.97 Å
H ×2 at 0.8638 0.1771 0.7020; neighbours 1 O at 0.98 Å
H ×2 at 0.8520 0.8282 0.7944; neighbours 1 O at 0.97 Å
H ×2 at 0.6545 0.9244 0.7115; neighbours 1 O at 0.97 Å
S ×2 at 0.2474 0.7242 0.9252; neighbours 4 O at 1.46–1.49 Å
S ×2 at 0.2306 0.2733 0.5828; neighbours 4 O at 1.46–1.49 Å
O ×2 at 0.1934 0.5672 0.0459; neighbours 1 S at 1.49 Å, 1 Fe at 2.15 Å, 2 K at 2.90–2.93 Å
O ×2 at 0.0367 0.8514 0.8793; neighbours 1 S at 1.47 Å, 2 K at 2.80–3.27 Å
O ×2 at 0.3588 0.8446 0.9568; neighbours 1 S at 1.46 Å, 2 K at 2.72–2.84 Å
O ×2 at 0.3976 0.6191 0.8165; neighbours 1 S at 1.49 Å, 1 Fe at 2.10 Å, 2 K at 2.79–2.81 Å
O ×2 at 0.1004 0.4099 0.6779; neighbours 1 S at 1.49 Å, 1 Fe at 2.12 Å, 2 K at 2.71–2.79 Å
O ×2 at 0.0851 0.1657 0.5694; neighbours 1 S at 1.47 Å, 2 K at 2.72 Å
O ×2 at 0.4292 0.1325 0.6350; neighbours 1 S at 1.46 Å, 2 K at 2.78–2.98 Å
O ×2 at 0.3047 0.4009 0.4511; neighbours 1 S at 1.48 Å, 1 Fe at 2.14 Å, 2 K at 2.75–3.11 Å
O ×2 at 0.7343 0.2258 0.7710; neighbours 2 H at 0.97 Å, 1 Fe at 2.14 Å, 1 K at 2.77 Å
O ×2 at 0.7853 0.8091 0.7290; neighbours 2 H at 0.97 Å, 1 Fe at 2.09 Å, 1 K at 2.85 Å
Volume 216.7 Å³ per formula unit, formation energy -1.678 eV/atom

---

CoCrFeO4
Space group Imma (No. 74), 28 atoms in the conventional cell
Cell: a = 5.841 Å, b = 5.877 Å, c = 8.390 Å
Cr ×4 at 0.5000 0.0000 0.5000; neighbours 6 O at 1.98–2.00 Å
Fe ×4 at 0.0000 0.7500 0.6317; neighbours 4 O at 1.87–1.91 Å
Co ×4 at 0.2500 0.2500 0.7500; neighbours 6 O at 2.05–2.11 Å
O ×8 at 0.2318 0.7500 0.9993; neighbours 1 Fe at 1.91 Å, 2 Cr at 2.00 Å, 1 Co at 2.11 Å
O ×8 at 0.5000 0.4935 0.7359; neighbours 1 Fe at 1.87 Å, 1 Cr at 1.98 Å, 2 Co at 2.05 Å
Volume 72.0 Å³ per formula unit, formation energy -1.833 eV/atom

---

CrUS3
Space group Pnma (No. 62), 20 atoms in the conventional cell
Cell: a = 7.002 Å, b = 8.911 Å, c = 6.091 Å
U ×4 at 0.3881 0.7500 0.9484; neighbours 9 S at 2.72–3.67 Å
Cr ×4 at 0.0000 0.5000 0.0000; neighbours 6 S at 2.38–2.50 Å
S ×8 at 0.8184 0.4450 0.3324; neighbours 2 Cr at 2.44–2.50 Å, 3 U at 2.78–3.07 Å
S ×4 at 0.0330 0.7500 0.1309; neighbours 2 Cr at 2.38 Å, 3 U at 2.72–3.67 Å
Volume 95.0 Å³ per formula unit, formation energy -1.446 eV/atom

* * *

Relaxed crystal structures (±1.2 kcal/mol per atom)

Sc3RhSi3
Space group Pnma (No. 62), 28 atoms in the conventional cell
Cell: a = 11.613 Å, b = 3.992 Å, c = 10.166 Å
Sc ×4 at 0.5206 0.2500 0.8769
Sc ×4 at 0.1019 0.2500 0.9211
Sc ×4 at 0.2997 0.2500 0.6589
Si ×4 at 0.3229 0.2500 0.0149
Si ×4 at 0.3418 0.2500 0.2500
Si ×4 at 0.0445 0.2500 0.1928
Rh ×4 at 0.1773 0.2500 0.3884
Volume 117.8 Å³ per formula unit, formation energy -158 kcal/mol

K6ZnSe4
Space group P6_3mc (No. 186), 22 atoms in the conventional cell
Cell: a = 10.106 Å, c = 7.818 Å
K ×6 at 0.7051 0.8525 0.0466
K ×6 at 0.9477 0.4738 0.8654
Zn ×2 at 0.3333 0.6667 0.7501
Se ×2 at 0.3333 0.6667 0.0739
Se ×6 at 0.6079 0.8039 0.6498
Volume 345.8 Å³ per formula unit, formation energy -324 kcal/mol